Crystal structures (calculated, ±0.07 eV per atom)

### MnU2N3
Space group Immm (No. 71), 12 atoms in the conventional cell
Cell: a = 3.288 Å, b = 3.740 Å, c = 12.235 Å
U ×4 at 0.0000 0.5000 0.3552; neighbours 7 N at 2.30–2.51 Å
Mn ×2 at 0.5000 0.0000 0.5000; neighbours 4 N at 1.87–2.05 Å
N ×4 at 0.0000 0.5000 0.1674; neighbours 1 Mn at 2.05 Å, 5 U at 2.30–2.51 Å
N ×2 at 0.0000 0.0000 0.0000; neighbours 2 Mn at 1.87 Å, 4 U at 2.42 Å
Volume 75.2 Å³ per formula unit, formation energy -7.81 eV per formula unit

### MnFeH4NF6
Space group Pbcn (No. 60), 104 atoms in the conventional cell
Cell: a = 7.774 Å, b = 12.794 Å, c = 10.436 Å
Mn ×8 at 0.7483 0.3584 0.4309; neighbours 6 F at 2.07–2.15 Å
Fe ×8 at 0.2476 0.3592 0.4244; neighbours 6 F at 1.91–1.99 Å
H ×8 at 0.0917 0.6500 0.2072; neighbours 1 N at 1.03 Å
H ×8 at 0.9447 0.5576 0.1825; neighbours 1 N at 1.02 Å
H ×8 at 0.0845 0.1232 0.2011; neighbours 1 N at 1.03 Å
H ×8 at 0.0651 0.0307 0.3140; neighbours 1 N at 1.02 Å
N ×4 at 0.0000 0.6042 0.2500; neighbours 4 H at 1.02 Å
N ×4 at 0.0000 0.0761 0.2500; neighbours 4 H at 1.02 Å
F ×8 at 0.2142 0.4127 0.2541; neighbours 1 Fe at 1.92 Å, 1 Mn at 2.07 Å
F ×8 at 0.2844 0.7138 0.3857; neighbours 1 Fe at 1.92 Å, 1 Mn at 2.14 Å
F ×8 at 0.2975 0.4999 0.9787; neighbours 1 Fe at 1.93 Å, 1 Mn at 2.07 Å
F ×8 at 0.0091 0.3808 0.4629; neighbours 1 Fe at 1.92 Å, 1 Mn at 2.07 Å
F ×8 at 0.7267 0.6930 0.3973; neighbours 1 Fe at 1.99 Å, 1 Mn at 2.15 Å
F ×8 at 0.4885 0.3432 0.3932; neighbours 1 Fe at 1.91 Å, 1 Mn at 2.07 Å
Volume 129.7 Å³ per formula unit, formation energy -25.19 eV per formula unit